## Ba2XSbO6, X = Eu, Gd, Tb, Dy and Er, space group Fm-3m (No. 225) (computed, ±0.03 eV per atom)

| compound | a (Å) | volume per formula unit (Å³) | formation energy from the elements (eV per formula unit) |
| --- | --- | --- | --- |
| Ba2EuSbO6 | 8.464 | 151.6 | -29.10 |
| Ba2GdSbO6 | 8.445 | 150.6 | -30.14 |
| Ba2TbSbO6 | 8.424 | 149.4 | -30.31 |
| Ba2DySbO6 | 8.402 | 148.3 | -30.49 |
| Ba2ErSbO6 | 8.368 | 146.5 | -30.69 |